# Crystal structures (calculated, ±0.04 eV/atom)

Rb2Mn2S3O12
Space group P2_13 (No. 198), 76 atoms in the conventional cell
Cell: a = 10.153 Å
Rb ×4 at 0.2998 0.2002 0.7998; neighbours 15 O at 2.94–3.76 Å
Rb ×4 at 0.9337 0.9337 0.9337; neighbours 15 O at 2.96–3.37 Å
Mn ×4 at 0.4155 0.4155 0.4155; neighbours 6 O at 2.13–2.16 Å
Mn ×4 at 0.1558 0.1558 0.1558; neighbours 6 O at 2.16 Å
S ×12 at 0.1264 0.4688 0.2331; neighbours 4 O at 1.46 Å
O ×12 at 0.1519 0.4961 0.0939; neighbours 1 S at 1.46 Å, 1 Mn at 2.13 Å, 2 Rb at 2.96–3.76 Å
O ×12 at 0.0828 0.3314 0.2508; neighbours 1 S at 1.47 Å, 1 Mn at 2.16 Å, 2 Rb at 2.94–3.37 Å
O ×12 at 0.2138 0.9753 0.0569; neighbours 1 S at 1.47 Å, 1 Mn at 2.17 Å, 3 Rb at 3.05–3.58 Å
O ×12 at 0.2513 0.5070 0.8077; neighbours 1 S at 1.48 Å, 1 Mn at 2.16 Å, 3 Rb at 3.15–3.27 Å
Volume 261.7 Å³ per formula unit, formation energy -2.010 eV/atom
Same arrangement of atoms: Cs2Ca2S3O12, Cs2Mn2Cr3O12, Cs2Ca2Be3F12, Rb2Mg2Be3F12

Rb2MnU3O11
Space group R-3c (No. 167), 102 atoms in the conventional cell
Cell: a = 6.810 Å, c = 37.518 Å
Rb ×12 at 0.6667 0.3333 0.1604; neighbours 10 O at 2.84–3.37 Å
U ×18 at 0.0345 0.7012 0.0833; neighbours 7 O at 1.91–2.58 Å
Mn ×6 at 0.6667 0.3333 0.3333; neighbours 6 O at 2.18 Å
O ×36 at 0.6437 0.5837 0.2999; neighbours 1 U at 1.91 Å, 1 Mn at 2.18 Å, 2 Rb at 2.84–2.86 Å
O ×18 at 0.4132 0.0798 0.0833; neighbours 3 U at 2.22–2.58 Å, 2 Rb at 3.37 Å
O ×12 at 0.6667 0.3333 0.2378; neighbours 3 U at 2.21 Å, 1 Rb at 2.90 Å
Volume 251.1 Å³ per formula unit, formation energy -3.048 eV/atom
Same arrangement of atoms: K2MnU3O11

Rb2MnV2O7
Space group P4_2/mnm (No. 136), 48 atoms in the conventional cell
Cell: a = 8.570 Å, c = 11.670 Å
Rb ×4 at 0.6482 0.3518 0.5000; neighbours 8 O at 2.94–2.99 Å
Rb ×4 at 0.1796 0.1796 0.5000; neighbours 8 O at 2.78–3.17 Å
Mn ×4 at 0.5000 0.0000 0.7500; neighbours 4 O at 2.03 Å
V ×8 at 0.1394 0.8606 0.7128; neighbours 4 O at 1.65–1.81 Å
O ×8 at 0.1387 0.8613 0.8540; neighbours 1 V at 1.65 Å, 3 Rb at 2.78–2.99 Å
O ×4 at 0.0000 0.0000 0.6581; neighbours 2 V at 1.81 Å, 2 Rb at 2.85 Å
O ×16 at 0.6825 0.0870 0.3413; neighbours 1 V at 1.71 Å, 1 Mn at 2.03 Å, 2 Rb at 2.94–3.17 Å
Volume 214.3 Å³ per formula unit, formation energy -2.407 eV/atom
Same arrangement of atoms: K2ZnP2O7, K2MgV2O7, Na2ZnP2O7, Na2CoP2O7

RbMnVO4
Space group P6_3 (No. 173), 56 atoms in the conventional cell
Cell: a = 11.218 Å, c = 8.900 Å
Rb ×2 at 0.0000 0.0000 0.8827; neighbours 12 O at 2.95–3.76 Å
Rb ×6 at 0.5158 0.0421 0.9049; neighbours 8 O at 2.83–3.69 Å
Mn ×6 at 0.1657 0.3286 0.7025; neighbours 4 O at 2.00 Å
Mn ×2 at 0.3333 0.6667 0.0697; neighbours 4 O at 2.01–2.04 Å
V ×6 at 0.8391 0.6677 0.5973; neighbours 4 O at 1.71–1.73 Å
V ×2 at 0.3333 0.6667 0.6533; neighbours 4 O at 1.69–1.72 Å
O ×6 at 0.5024 0.2639 0.0835; neighbours 1 V at 1.72 Å, 1 Mn at 2.00 Å, 2 Rb at 2.84–3.02 Å
O ×6 at 0.4831 0.1700 0.6330; neighbours 1 V at 1.73 Å, 1 Mn at 2.04 Å, 2 Rb at 2.93–3.13 Å
O ×6 at 0.8109 0.9877 0.1207; neighbours 1 V at 1.72 Å, 1 Mn at 2.00 Å, 2 Rb at 2.95–3.11 Å
O ×6 at 0.7772 0.1111 0.4163; neighbours 1 V at 1.71 Å, 1 Mn at 2.01 Å, 2 Rb at 2.85–3.32 Å
O ×6 at 0.9669 0.6786 0.7120; neighbours 1 V at 1.71 Å, 1 Mn at 2.01 Å, 3 Rb at 2.83–3.76 Å
O ×2 at 0.3333 0.6667 0.8433; neighbours 1 V at 1.69 Å, 1 Mn at 2.01 Å, 3 Rb at 3.69 Å
Volume 121.2 Å³ per formula unit, formation energy -2.353 eV/atom